# Crystal structures (calculated, from a machine-learned potential, ±0.05 eV per atom)

Na2CuS2O10
Space group P2_1 (No. 4), 30 atoms in the conventional cell
Cell: a = 5.369 Å, b = 12.315 Å, c = 6.091 Å, β = 114.24 °
Na ×2; neighbours 8 O at 2.32–2.89 Å
Na ×2; neighbours 8 O at 2.32–2.86 Å
Cu ×2; neighbours 4 O at 1.77–1.84 Å
S ×2; neighbours 4 O at 1.45–1.56 Å
S ×2; neighbours 4 O at 1.45–1.56 Å
O ×2; neighbours 1 S at 1.46 Å, 1 Na at 2.32 Å
O ×2; neighbours 1 S at 1.46 Å, 1 Na at 2.32 Å
O ×2; neighbours 1 S at 1.46 Å, 2 Na at 2.40–2.54 Å
O ×2; neighbours 1 S at 1.46 Å, 2 Na at 2.40–2.57 Å
O ×2; neighbours 1 S at 1.56 Å, 1 Cu at 1.84 Å, 2 Na at 2.66–2.86 Å
O ×2; neighbours 1 S at 1.56 Å, 1 Cu at 1.84 Å, 2 Na at 2.64–2.89 Å
O ×2; neighbours 1 S at 1.45 Å, 2 Na at 2.37 Å
O ×2; neighbours 1 S at 1.45 Å, 2 Na at 2.38 Å
O ×2; neighbours 1 Cu at 1.77 Å, 1 Na at 2.65 Å
O ×2; neighbours 1 Cu at 1.77 Å, 1 Na at 2.65 Å
Volume 183.6 Å³ per formula unit, formation energy -17.55 eV per formula unit

---

CaMg14Al
Space group P-6m2 (No. 187), 16 atoms in the conventional cell
Cell: a = 6.440 Å, c = 10.365 Å
Ca ×1; neighbours 12 Mg at 3.22–3.29 Å
Mg ×3; neighbours 10 Mg at 3.10–3.29 Å, 2 Al at 3.22 Å
Mg ×3; neighbours 10 Mg at 3.12–3.32 Å, 2 Ca at 3.22 Å
Mg ×6; neighbours 1 Al at 3.08 Å, 10 Mg at 3.10–3.28 Å, 1 Ca at 3.29 Å
Mg ×2; neighbours 12 Mg at 3.16–3.23 Å
Al ×1; neighbours 12 Mg at 3.08–3.22 Å
Volume 372.3 Å³ per formula unit, formation energy 0.29 eV per formula unit

---

MgMn4Fe2O8
Space group P-1 (No. 2), 15 atoms in the conventional cell
Cell: a = 5.897 Å, b = 6.000 Å, c = 6.145 Å, α = 113.15 °, β = 94.44 °, γ = 119.14 °
Mg ×1; neighbours 6 O at 2.08–2.17 Å
Mn ×2; neighbours 4 O at 1.94–2.16 Å
Mn ×1; neighbours 6 O at 1.90–2.28 Å
Mn ×1; neighbours 6 O at 2.04–2.23 Å
Fe ×1; neighbours 6 O at 2.01–2.45 Å
Fe ×1; neighbours 6 O at 1.96–2.09 Å
O ×2; neighbours 3 Mn at 1.97–2.17 Å, 1 Mg at 2.17 Å, 1 Fe at 2.45 Å
O ×2; neighbours 3 Mn at 1.90–2.04 Å, 1 Fe at 1.96 Å
O ×2; neighbours 2 Fe at 2.06–2.34 Å, 1 Mg at 2.08 Å, 2 Mn at 2.12–2.28 Å
O ×2; neighbours 2 Fe at 2.01–2.09 Å, 1 Mg at 2.09 Å, 2 Mn at 2.16–2.23 Å
Volume 164.6 Å³ per formula unit, formation energy -28.91 eV per formula unit